# Bond lengths by coordination number (computed, from a machine-learned potential)

Cs–I: neighbours 6; average length, median 3.49 Å; average length, middle 80% 3.47–3.81 Å; crystals 18; example Cs3YI6. Cs–I: neighbours 8; average length, median 3.89 Å; average length, middle 80% 3.82–4.03 Å; crystals 23; example Cs2Li3I5. Cs–I: neighbours 9; average length, median 4.00 Å; average length, middle 80% 3.93–4.06 Å; crystals 19; example Cs3ZnI5. Cs–I: neighbours 10; average length, median 4.10 Å; average length, middle 80% 3.88–4.13 Å; crystals 4; example CsPb2I5. Cs–I: neighbours 11; average length, median 4.10 Å; average length, middle 80% 3.98–4.18 Å; crystals 4; example CsPr3CI6. Cs–I: neighbours 12; average length, median 4.21 Å; average length, middle 80% 4.04–4.41 Å; crystals 151; example CsInI3.

---

# Solid-state reactions, energies at 0 K

6 CsI + Nd2Te3 = 3 Cs2Te + 2 NdI3
Formation energies (eV): CsI -3.609; Nd2Te3 -8.615; Cs2Te -3.675; NdI3 -6.155.
ΔE = 3×(-3.675) + 2×(-6.155) − 6×(-3.609) − 1×(-8.615) ≈ 6.93 ± 0.5 eV

3 NaI + LaCl3 = 3 NaCl + LaI3
Formation energies (eV): NaI -3.005; LaCl3 -11.148; NaCl -4.278; LaI3 -6.978.
ΔE = 3×(-4.278) + 1×(-6.978) − 3×(-3.005) − 1×(-11.148) ≈ 0.35 ± 0.07 eV

2 AgCl + BeSe = Ag2Se + BeCl2
Formation energies (eV): AgCl -1.32; BeSe -2.11; Ag2Se -0.43; BeCl2 -5.19.
ΔE = 1×(-0.43) + 1×(-5.19) − 2×(-1.32) − 1×(-2.11) = -0.87 ± 0.18 eV

---

# Cs2KMI6 (Fm-3m), M = Al, Ga and Tl (±3 kJ/mol per atom)

Cs2KAlI6: a 11.982 Å; volume per formula unit 430.1 Å³; M–I distance 2.73 Å; formation energy from the elements -1295 kJ/mol. Cs2KGaI6: a 12.029 Å; volume per formula unit 435.1 Å³; M–I distance 2.75 Å; formation energy from the elements -1177 kJ/mol. Cs2KTlI6: a 12.341 Å; volume per formula unit 469.9 Å³; M–I distance 2.92 Å; formation energy from the elements -1084 kJ/mol.

---

# Cs2XI6 (Fm-3m), X = Ti, Zr and Hf (±0.7 kcal/mol per atom)

compound,a (Å),volume per formula unit (Å³),X–I distance (Å),energy of formation (kcal/mol)
Cs2TiI6,11.324,363.1,2.75,-270
Cs2ZrI6,11.508,381.0,2.85,-302
Cs2HfI6,11.500,380.2,2.83,-303

---

# Cs3MI6 (Fm-3m), M = Al, Ga, In and Tl (±0.03 eV per atom)

compound	a (Å)	M–I distance (Å)	formation energy from the elements (eV per formula unit)
Cs3AlI6	12.420	2.73	-13.22
Cs3GaI6	12.463	2.75	-12.00
Cs3InI6	12.710	2.87	-12.48
Cs3TlI6	12.807	2.92	-11.01

---

# Solid-state reactions, energies at 0 K

3 CsI + LuBr3 -> 3 CsBr + LuI3   0.57 ± 0.07 eV
3 BeS + La2O3 -> 3 BeO + La2S3   -4.86 ± 0.3 eV
2 CaF2 + HfS2 -> 2 CaS + HfF4   0.92 ± 0.2 eV

---

# CsI polymorphs (±0.3 kcal/mol)

A) Pmmn, 110.7 Å³ per formula unit, relative energy 1.0 kcal/mol; a = 5.400 Å, b = 7.621 Å, c = 5.380 Å; origin choice 2
   Cs (0.750, 0.750, 0.745): 6 I at 3.81 Å
   I (0.750, 0.250, 0.756): 6 Cs at 3.81 Å

B) Pm-3m, 90.7 Å³ per formula unit, relative energy 0.0 kcal/mol; a = 4.493 Å
   Cs (0.000, 0.000, 0.000): 8 I at 3.89 Å
   I (0.500, 0.500, 0.500): 8 Cs at 3.89 Å

C) Cmcm, 99.2 Å³ per formula unit, relative energy 1.2 kcal/mol; a = 4.715 Å, b = 13.916 Å, c = 6.050 Å
   Cs (0.000, 0.388, 0.750): 7 I at 3.76–3.97 Å
   I (0.500, 0.383, 0.250): 7 Cs at 3.76–3.97 Å

D) Fm-3m, 111.0 Å³ per formula unit, relative energy 1.0 kcal/mol; a = 7.629 Å
   Cs (0.500, 0.000, 0.000): 6 I at 3.81 Å
   I (0.000, 0.000, 0.000): 6 Cs at 3.81 Å

---

# Crystal structures (±0.03 eV/atom)

### CuIn2Te3I
Space group P1 (No. 1), 7 atoms in the conventional cell
Cell: a = 6.116 Å, b = 6.117 Å, c = 7.487 Å, α = 66.05 °, β = 65.92 °, γ = 89.87 °
In ×1 at 0.2826 0.7418 0.4721; neighbours 3 Te at 2.75 Å, 1 I at 2.94 Å
In ×1 at 0.0068 0.0263 0.0144; neighbours 3 Te at 2.74–2.76 Å, 1 I at 2.93 Å
Cu ×1 at 0.4628 0.4824 0.0118; neighbours 3 Te at 2.56–2.59 Å, 1 I at 2.81 Å
Te ×1 at 0.6196 0.1684 0.2636; neighbours 1 Cu at 2.59 Å, 2 In at 2.75 Å
Te ×1 at 0.0883 0.5862 0.2616; neighbours 1 Cu at 2.57 Å, 2 In at 2.75 Å
Te ×1 at 0.4301 0.3672 0.7289; neighbours 1 Cu at 2.56 Å, 2 In at 2.74–2.76 Å
I ×1 at 0.8599 0.8776 0.7476; neighbours 1 Cu at 2.81 Å, 2 In at 2.93 Å
Volume 229.2 Å³ per formula unit, formation energy -0.380 eV/atom

---

### K2Li2CuI2O2
Space group I4/mmm (No. 139), 18 atoms in the conventional cell
Cell: a = 4.103 Å, c = 23.212 Å
K ×4 at 0.5000 0.5000 0.4344; neighbours 4 O at 2.55 Å, 4 I at 3.88 Å
Li ×4 at 0.0000 0.5000 0.2500; neighbours 4 I at 2.67 Å
Cu ×2 at 0.5000 0.5000 0.0000; neighbours 4 O at 2.05 Å
I ×4 at 0.0000 0.0000 0.3236; neighbours 4 Li at 2.67 Å, 4 K at 3.88 Å
O ×4 at 0.0000 0.5000 0.0000; neighbours 2 Cu at 2.05 Å, 4 K at 2.55 Å
Volume 195.4 Å³ per formula unit, formation energy -1.110 eV/atom